Crystal structures (computed, from a machine-learned potential, ±5 kJ/mol per atom)

Ce4P5SO28
Space group P1 (No. 1), 38 atoms in the conventional cell
Cell: a = 9.209 Å, b = 9.351 Å, c = 9.923 Å, α = 117.75 °, β = 94.58 °, γ = 114.05 °
Ce ×1 at 0.9740 0.5886 0.8392; neighbours 8 O at 2.17–2.74 Å
Ce ×1 at 0.7472 0.1549 0.1630; neighbours 8 O at 2.15–2.77 Å
Ce ×1 at 0.0157 0.9193 0.6761; neighbours 8 O at 2.16–2.81 Å
Ce ×1 at 0.2517 0.3437 0.3200; neighbours 8 O at 2.14–2.77 Å
P ×1 at 0.6653 0.4646 0.5064; neighbours 4 O at 1.53 Å
P ×1 at 0.9663 0.1524 0.4948; neighbours 4 O at 1.51–1.55 Å
P ×1 at 0.3326 0.0282 0.9856; neighbours 4 O at 1.53 Å
P ×1 at 0.0447 0.3448 0.0037; neighbours 4 O at 1.53 Å
P ×1 at 0.8733 0.8810 0.0067; neighbours 4 O at 1.52–1.55 Å
S ×1 at 0.1257 0.6213 0.5000; neighbours 4 O at 1.46–1.48 Å
O ×1 at 0.4824 0.4203 0.4825; neighbours 1 P at 1.53 Å, 1 Ce at 2.18 Å
O ×1 at 0.9423 0.9899 0.5069; neighbours 1 P at 1.51 Å, 1 Ce at 2.22 Å
O ×1 at 0.5154 0.0746 0.0055; neighbours 1 P at 1.53 Å, 1 Ce at 2.15 Å
O ×1 at 0.0694 0.4985 0.9733; neighbours 1 P at 1.53 Å, 1 Ce at 2.17 Å
O ×1 at 0.7708 0.6576 0.5319; neighbours 1 P at 1.54 Å, 1 Ce at 2.20 Å
O ×1 at 0.1340 0.2436 0.4746; neighbours 1 P at 1.51 Å, 1 Ce at 2.28 Å
O ×1 at 0.2291 0.8366 0.9622; neighbours 1 P at 1.54 Å, 1 Ce at 2.20 Å
O ×1 at 0.8765 0.2779 0.0362; neighbours 1 P at 1.54 Å, 1 Ce at 2.19 Å
O ×1 at 0.4896 0.8711 0.1671; neighbours 1 Ce at 2.77 Å
O ×1 at 0.6982 0.3536 0.8673; neighbours 1 Ce at 2.74 Å
O ×1 at 0.5148 0.6412 0.3356; neighbours 1 Ce at 2.77 Å
O ×1 at 0.3081 0.1569 0.6545; neighbours 1 Ce at 2.81 Å
O ×1 at 0.9350 0.8485 0.8603; neighbours 1 P at 1.54 Å, 2 Ce at 2.30–2.52 Å
O ×1 at 0.9878 0.0864 0.1498; neighbours 1 P at 1.55 Å, 2 Ce at 2.31–2.54 Å
O ×1 at 0.0638 0.6452 0.6380; neighbours 1 S at 1.48 Å, 2 Ce at 2.42–2.64 Å
O ×1 at 0.0171 0.4249 0.3612; neighbours 1 S at 1.48 Å, 2 Ce at 2.43–2.57 Å
O ×1 at 0.7332 0.4614 0.6504; neighbours 1 P at 1.53 Å, 1 Ce at 2.23 Å
O ×1 at 0.8118 0.0915 0.3636; neighbours 1 P at 1.55 Å, 1 Ce at 2.42 Å
O ×1 at 0.2640 0.0307 0.8419; neighbours 1 P at 1.53 Å, 1 Ce at 2.21 Å
O ×1 at 0.1922 0.4185 0.1456; neighbours 1 P at 1.53 Å, 1 Ce at 2.25 Å
O ×1 at 0.8844 0.7385 0.0360; neighbours 1 P at 1.53 Å, 1 Ce at 2.26 Å
O ×1 at 0.6998 0.8631 0.9809; neighbours 1 P at 1.52 Å, 1 Ce at 2.28 Å
O ×1 at 0.1153 0.7545 0.4672; neighbours 1 S at 1.46 Å, 1 Ce at 2.45 Å
O ×1 at 0.2954 0.6473 0.5320; neighbours 1 S at 1.46 Å, 1 Ce at 2.45 Å
O ×1 at 0.6743 0.3180 0.3534; neighbours 1 P at 1.54 Å, 1 Ce at 2.17 Å
O ×1 at 0.9413 0.2961 0.6371; neighbours 1 P at 1.55 Å, 1 Ce at 2.39 Å
O ×1 at 0.3261 0.1755 0.1397; neighbours 1 P at 1.54 Å, 1 Ce at 2.14 Å
O ×1 at 0.0313 0.1789 0.8500; neighbours 1 P at 1.54 Å, 1 Ce at 2.16 Å
Volume 651.0 Å³ per formula unit, formation energy -8056 kJ/mol

Pr5Ni19
Space group P6_3/mmc (No. 194), 48 atoms in the conventional cell
Cell: a = 4.971 Å, c = 32.244 Å
Pr ×2 at 0.3333 0.6667 0.2500; neighbours 18 Ni at 2.87–3.17 Å, 8 Pr at 3.79–4.97 Å
Pr ×4 at 0.3333 0.6667 0.3675; neighbours 18 Ni at 2.88–3.29 Å, 8 Pr at 3.54–4.97 Å
Pr ×4 at 0.3333 0.6667 0.4773; neighbours 12 Ni at 2.84–3.19 Å, 10 Pr at 3.22–4.97 Å
Ni ×2 at 0.0000 0.0000 0.5000; neighbours 6 Ni at 2.55 Å, 6 Pr at 2.96 Å
Ni ×2 at 0.0000 0.0000 0.2500; neighbours 9 Ni at 2.44–2.87 Å, 3 Pr at 2.87 Å
Ni ×2 at 0.3333 0.6667 0.7500; neighbours 9 Ni at 2.44–2.87 Å, 3 Pr at 2.87 Å
Ni ×4 at 0.0000 0.0000 0.3729; neighbours 9 Ni at 2.45–2.87 Å, 3 Pr at 2.88 Å
Ni ×4 at 0.3333 0.6667 0.6266; neighbours 9 Ni at 2.44–2.87 Å, 3 Pr at 2.88 Å
Ni ×12 at 0.8336 0.1664 0.4345; neighbours 7 Ni at 2.44–2.55 Å, 5 Pr at 2.84–3.29 Å
Ni ×12 at 0.8332 0.1668 0.3112; neighbours 8 Ni at 2.44–2.49 Å, 4 Pr at 3.08–3.17 Å
Volume 345.1 Å³ per formula unit, formation energy -749 kJ/mol

CaDyHg2
Space group Fm-3m (No. 225), 16 atoms in the conventional cell
Cell: a = 7.365 Å
Ca ×4 at 0.0000 0.0000 0.0000; neighbours 8 Hg at 3.19 Å, 6 Dy at 3.68 Å
Dy ×4 at 0.5000 0.5000 0.5000; neighbours 8 Hg at 3.19 Å, 6 Ca at 3.68 Å
Hg ×8 at 0.7500 0.7500 0.7500; neighbours 4 Ca at 3.19 Å, 4 Dy at 3.19 Å
Volume 99.9 Å³ per formula unit, formation energy -241 kJ/mol
Same arrangement of atoms: DyAu2In, SmYTl2, PmHoAl2, ZrNi2Sb

MgV2Ge4O12
Space group P1 (No. 1), 19 atoms in the conventional cell
Cell: a = 5.520 Å, b = 6.603 Å, c = 6.701 Å, α = 83.34 °, β = 77.52 °, γ = 74.75 °
Mg ×1 at 0.6571 0.5478 0.1938; neighbours 5 O at 2.04–2.17 Å
V ×1 at 0.2355 0.9040 0.0791; neighbours 6 O at 1.92–2.17 Å
V ×1 at 0.7297 0.0779 0.9094; neighbours 6 O at 1.88–2.11 Å
Ge ×1 at 0.2219 0.7989 0.6058; neighbours 4 O at 1.73–1.76 Å
Ge ×1 at 0.2642 0.3497 0.2275; neighbours 4 O at 1.73–1.75 Å
Ge ×1 at 0.8123 0.1302 0.3931; neighbours 5 O at 1.71–2.07 Å
Ge ×1 at 0.7447 0.6096 0.7592; neighbours 4 O at 1.74–1.79 Å
O ×1 at 0.5480 0.6636 0.5725; neighbours 2 Ge at 1.76 Å
O ×1 at 0.9408 0.3622 0.3306; neighbours 2 Ge at 1.75–1.82 Å, 1 Mg at 2.04 Å
O ×1 at 0.5046 0.3131 0.3674; neighbours 2 Ge at 1.74–1.84 Å, 1 Mg at 2.08 Å
O ×1 at 0.0546 0.6045 0.6270; neighbours 2 Ge at 1.74 Å
O ×1 at 0.7532 0.3798 0.9159; neighbours 1 Ge at 1.74 Å, 1 V at 2.04 Å, 1 Mg at 2.17 Å
O ×1 at 0.7204 0.0366 0.6386; neighbours 1 Ge at 1.71 Å, 1 V at 1.88 Å
O ×1 at 0.2710 0.6078 0.1472; neighbours 1 Ge at 1.73 Å, 1 V at 1.92 Å, 1 Mg at 2.15 Å
O ×1 at 0.1883 0.9649 0.3865; neighbours 2 Ge at 1.74–2.07 Å, 1 V at 2.09 Å
O ×1 at 0.1249 0.9419 0.8216; neighbours 1 Ge at 1.73 Å, 2 V at 1.92–2.11 Å
O ×1 at 0.3609 0.1663 0.0394; neighbours 1 Ge at 1.75 Å, 2 V at 1.99 Å
O ×1 at 0.8584 0.9971 0.1721; neighbours 1 Ge at 1.75 Å, 2 V at 1.99 Å
O ×1 at 0.6406 0.7840 0.9633; neighbours 1 Ge at 1.79 Å, 1 Mg at 2.06 Å, 2 V at 2.10–2.17 Å
Volume 229.6 Å³ per formula unit, formation energy -3998 kJ/mol